Polymorphs of LiCuS2 (computed, machine-learned potential, ±3 kJ/mol)

A) Pnnm, 65.2 Å³ per formula unit, energy above the lowest 0.0 kJ/mol
   Li: 6 S at 2.58–2.68 Å
   Cu: 4 S at 2.22 Å
   S: 2 Cu at 2.22 Å, 3 Li at 2.58–2.68 Å

B) C2/m, 67.1 Å³ per formula unit, energy above the lowest 6.9 kJ/mol
   Li: 6 S at 2.52–2.62 Å
   Cu: 4 S at 2.21 Å
   S: 2 Cu at 2.21 Å, 3 Li at 2.52–2.62 Å

* * *

Polymorphs of LiDy2Mn4O8 (±7 meV/atom)

a) P1, 175.8 Å³ per formula unit, energy above the lowest 0 meV/atom; a = 5.674 Å, b = 5.850 Å, c = 6.239 Å, α = 106.6 °, β = 110.6 °, γ = 101.0 °
   Li: 4 O at 1.90–2.24 Å
   Dy: 7 O at 2.19–2.50 Å
   Mn: 5 O at 1.88–2.62 Å
   O: 2 to 4 Mn at 1.88–2.62 Å, 0 to 1 Li at 1.90–2.24 Å, 1 to 2 Dy at 2.19–2.50 Å
b) Cm, 185.7 Å³ per formula unit, energy above the lowest 37 meV/atom; a = 10.538 Å, b = 6.900 Å, c = 6.265 Å, β = 125.4 °
   Li: 4 O at 1.98–2.19 Å
   Dy: 6 O at 2.14–2.76 Å
   Mn: 5 to 6 O at 1.92–2.38 Å
   O: 2 to 3 Mn at 1.92–2.38 Å, 1 to 2 Dy at 2.14–2.76 Å, 0 to 1 Li at 1.98–2.19 Å

* * *

Polymorphs of LiDy3 (±0.6 kcal/mol)

A) Pm-3m, 113.4 Å³ per formula unit, energy above the lowest 1.3 kcal/mol; a = 4.841 Å
   Li (0.500, 0.500, 0.500): 12 Dy at 3.42 Å
   Dy (0.500, 0.000, 0.000): 4 Li at 3.42 Å, 8 Dy at 3.42 Å
B) P6_3/mmc, 113.0 Å³ per formula unit, energy above the lowest 0.0 kcal/mol; a = 6.871 Å, c = 5.528 Å
   Li (0.333, 0.667, 0.750): 12 Dy at 3.39–3.44 Å
   Dy (0.168, 0.336, 0.250): 4 Li at 3.39–3.44 Å, 8 Dy at 3.41–3.46 Å